## Relaxed crystal structures (computed, ±0.03 eV per atom)

### CaMn2O4
Space group Cc (No. 9), 56 atoms in the conventional cell
Cell: a = 10.643 Å, b = 6.076 Å, c = 11.031 Å, β = 109.52 °
Ca ×4 at 0.2478 0.2353 0.4860; neighbours 4 O at 2.16–2.22 Å
Ca ×4 at 0.9364 0.7620 0.0636; neighbours 6 O at 2.25–2.30 Å
Mn ×4 at 0.1887 0.7416 0.3100; neighbours 6 O at 1.90–2.38 Å
Mn ×4 at 0.9372 0.9952 0.3145; neighbours 6 O at 1.89–1.99 Å
Mn ×4 at 0.4364 0.0096 0.8104; neighbours 6 O at 1.90–2.34 Å
Mn ×4 at 0.1272 0.7530 0.6408; neighbours 4 O at 2.06–2.11 Å
O ×4 at 0.0504 0.7832 0.4387; neighbours 4 Mn at 1.97–2.38 Å
O ×4 at 0.3292 0.6995 0.1963; neighbours 3 Mn at 1.89–2.26 Å, 1 Ca at 2.22 Å
O ×4 at 0.0671 0.9757 0.2223; neighbours 3 Mn at 1.95–2.08 Å, 1 Ca at 2.25 Å
O ×4 at 0.5621 0.9820 0.7156; neighbours 3 Mn at 1.95–2.06 Å, 1 Ca at 2.30 Å
O ×4 at 0.3355 0.2414 0.2157; neighbours 3 Mn at 1.95–2.09 Å, 1 Ca at 2.28 Å
O ×4 at 0.0306 0.2426 0.4071; neighbours 2 Mn at 1.90–1.92 Å, 2 Ca at 2.18–2.27 Å
O ×4 at 0.3141 0.9564 0.4016; neighbours 2 Mn at 1.90 Å, 2 Ca at 2.16–2.26 Å
O ×4 at 0.3121 0.4798 0.9024; neighbours 2 Mn at 1.90–1.92 Å, 2 Ca at 2.18–2.26 Å
Volume 84.0 Å³ per formula unit, formation energy -16.59 eV per formula unit

### Cu3GdS3
Space group R-3 (No. 148), 42 atoms in the conventional cell
Cell: a = 6.700 Å, c = 19.078 Å
Gd ×6 at 0.0000 0.0000 0.3336; neighbours 6 S at 2.75 Å
Cu ×18 at 0.3331 0.3277 0.5433; neighbours 4 S at 2.33–2.41 Å
S ×18 at 0.9994 0.6651 0.4170; neighbours 4 Cu at 2.33–2.41 Å, 2 Gd at 2.75 Å
Volume 123.6 Å³ per formula unit, formation energy -7.44 eV per formula unit

### K3Ta8O21
Space group P-31m (No. 162), 64 atoms in the conventional cell
Cell: a = 9.138 Å, c = 12.020 Å
K ×6 at 0.0000 0.5936 0.2508; neighbours 13 O at 2.83–3.54 Å
Ta ×6 at 0.0000 0.7514 0.5921; neighbours 6 O at 1.90–2.09 Å
Ta ×6 at 0.0000 0.7525 0.9031; neighbours 6 O at 1.88–2.09 Å
Ta ×2 at 0.3333 0.6667 0.5000; neighbours 6 O at 1.97 Å
Ta ×2 at 0.3333 0.6667 0.0000; neighbours 6 O at 1.98 Å
O ×6 at 0.0000 0.8014 0.0733; neighbours 3 Ta at 2.09 Å, 1 K at 2.86 Å
O ×6 at 0.0000 0.8029 0.4244; neighbours 3 Ta at 2.07–2.09 Å, 1 K at 2.83 Å
O ×6 at 0.0000 0.7941 0.7498; neighbours 2 Ta at 1.88–1.94 Å, 3 K at 3.22–3.54 Å
O ×12 at 0.1680 0.6868 0.9046; neighbours 2 Ta at 1.91–1.98 Å, 2 K at 2.91–3.19 Å
O ×12 at 0.1681 0.6863 0.5955; neighbours 2 Ta at 1.90–1.97 Å, 2 K at 2.90–3.18 Å
Volume 434.6 Å³ per formula unit, formation energy -95.47 eV per formula unit